Crystal structures of Na3Li3Mn2C2P2O14 (computed, ±4 kcal/mol)

a) P1, 287.7 Å³ per formula unit, energy above the lowest 1.4 kcal/mol; a = 6.671 Å, b = 8.734 Å, c = 10.007 Å, α = 91.2 °, β = 91.0 °, γ = 99.1 °
   Na: 6 to 7 O at 2.21–2.98 Å
   Li: 4 to 5 O at 1.91–2.41 Å
   Mn: 5 to 6 O at 2.07–2.40 Å
   P: 4 O at 1.52–1.55 Å
   C: 3 O at 1.27–1.31 Å
   O: 0 to 1 C at 1.27–1.31 Å, 0 to 2 Li at 1.91–2.41 Å, 0 to 3 Na at 2.21–2.98 Å, 0 to 1 Mn at 2.07–2.40 Å, 0 to 1 P at 1.52–1.55 Å

b) P1, 289.6 Å³ per formula unit, energy above the lowest 4.5 kcal/mol; a = 6.646 Å, b = 8.662 Å, c = 10.067 Å, α = 90.8 °, β = 90.4 °, γ = 91.9 °
   Na: 6 to 7 O at 2.22–3.04 Å
   Li: 3 to 4 O at 1.95–2.22 Å
   Mn: 5 to 6 O at 2.08–2.29 Å
   P: 4 O at 1.52–1.55 Å
   C: 3 O at 1.28 Å
   O: 0 to 1 C at 1.28 Å, 0 to 2 Li at 1.95–2.22 Å, 0 to 3 Na at 2.22–3.04 Å, 0 to 1 Mn at 2.08–2.29 Å, 0 to 1 P at 1.52–1.55 Å

c) P1, 288.6 Å³ per formula unit, energy above the lowest 1.7 kcal/mol; a = 5.031 Å, b = 6.666 Å, c = 8.628 Å, α = 89.1 °, β = 85.9 °, γ = 89.3 °
   Na: 7 O at 2.26–3.01 Å
   Li: 4 to 5 O at 1.91–2.30 Å
   Mn: 6 O at 2.08–2.59 Å
   P: 4 O at 1.53–1.55 Å
   C: 3 O at 1.28–1.29 Å
   O: 0 to 1 C at 1.28–1.29 Å, 0 to 2 Li at 1.91–2.30 Å, 0 to 2 Na at 2.26–3.01 Å, 0 to 1 Mn at 2.08–2.59 Å, 0 to 1 P at 1.53–1.55 Å

d) P1, 288.1 Å³ per formula unit, energy above the lowest 6.1 kcal/mol; a = 6.637 Å, b = 8.685 Å, c = 10.002 Å, α = 88.7 °, β = 89.8 °, γ = 88.5 °
   Na: 6 to 7 O at 2.18–2.91 Å
   Li: 3 to 4 O at 1.94–2.43 Å
   Mn: 6 O at 2.09–2.68 Å
   P: 4 O at 1.52–1.55 Å
   C: 3 O at 1.28–1.30 Å
   O: 0 to 1 C at 1.28–1.30 Å, 0 to 2 Li at 1.94–2.43 Å, 0 to 4 Na at 2.18–2.91 Å, 0 to 1 Mn at 2.09–2.68 Å, 0 to 1 P at 1.52–1.55 Å

e) P1, 291.5 Å³ per formula unit, energy above the lowest 0.0 kcal/mol; a = 5.068 Å, b = 6.657 Å, c = 8.748 Å, α = 98.7 °, β = 90.8 °, γ = 91.6 °
   Na: 6 to 7 O at 2.20–2.96 Å
   Li: 4 O at 1.93–2.23 Å
   Mn: 5 to 6 O at 2.07–2.42 Å
   P: 4 O at 1.52–1.55 Å
   C: 3 O at 1.27–1.30 Å
   O: 0 to 1 C at 1.27–1.30 Å, 0 to 2 Li at 1.93–2.23 Å, 0 to 3 Na at 2.20–2.96 Å, 0 to 1 Mn at 2.07–2.42 Å, 0 to 1 P at 1.52–1.55 Å

f) P1, 288.0 Å³ per formula unit, energy above the lowest 6.9 kcal/mol; a = 5.061 Å, b = 6.571 Å, c = 8.664 Å, α = 91.0 °, β = 90.2 °, γ = 90.2 °
   Na: 6 to 7 O at 2.25–2.73 Å
   Li: 4 to 5 O at 1.99–2.45 Å
   Mn: 6 O at 2.09–2.34 Å
   P: 4 O at 1.53–1.55 Å
   C: 3 O at 1.28 Å
   O: 0 to 1 C at 1.28 Å, 0 to 2 Li at 1.99–2.45 Å, 0 to 3 Na at 2.25–2.73 Å, 0 to 1 Mn at 2.09–2.34 Å, 0 to 1 P at 1.53–1.55 Å

---

Crystal structures of LiMn2C4O12 (±12 kJ/mol)

a) P2_1, 263.2 Å³ per formula unit, relative energy 80.0 kJ/mol
   Li: 4 O at 1.84–2.16 Å
   Mn: 5 O at 1.85–2.04 Å, 1 Mn at 2.71 Å
   C: 3 O at 1.22–1.31 Å
   O: 1 C at 1.22–1.31 Å, 0 to 1 Mn at 1.85–2.04 Å, 0 to 1 Li at 1.84–2.16 Å
b) P1, 229.7 Å³ per formula unit, relative energy 1.7 kJ/mol
   Li: 4 O at 1.81–2.05 Å
   Mn: 5 to 6 O at 1.88–2.00 Å, 1 to 2 C at 2.31 Å
   C: 3 O at 1.22–1.32 Å, 0 to 1 Mn at 2.31 Å
   O: 1 C at 1.22–1.32 Å, 0 to 1 Mn at 1.88–2.00 Å, 0 to 1 Li at 1.81–2.05 Å
c) P1, 223.1 Å³ per formula unit, relative energy 0.0 kJ/mol
   Li: 4 O at 1.91–2.08 Å
   Mn: 6 O at 1.87–2.21 Å, 2 C at 2.30–2.35 Å
   C: 3 O at 1.25–1.31 Å, 1 Mn at 2.30–2.35 Å
   O: 1 C at 1.25–1.31 Å, 1 Mn at 1.87–2.21 Å, 0 to 1 Li at 1.91–2.08 Å

---

Relaxed crystal structures (±0.03 eV per atom)

### MnC5O5
Space group C2/c (No. 15), 88 atoms in the conventional cell
Cell: a = 17.123 Å, b = 6.759 Å, c = 14.059 Å, β = 126.93 °
Mn ×8 at 0.9038 0.0096 0.2248; neighbours 5 C at 1.82–1.86 Å, 1 Mn at 2.92 Å
C ×8 at 0.2902 0.4981 0.2083; neighbours 1 O at 1.14 Å, 1 Mn at 1.82 Å
C ×8 at 0.8572 0.8988 0.0789; neighbours 1 O at 1.14 Å, 1 Mn at 1.85 Å
C ×8 at 0.9732 0.1302 0.3726; neighbours 1 O at 1.14 Å, 1 Mn at 1.85 Å
C ×8 at 0.8738 0.2535 0.1507; neighbours 1 O at 1.14 Å, 1 Mn at 1.85 Å
C ×8 at 0.9416 0.7600 0.2942; neighbours 1 O at 1.14 Å, 1 Mn at 1.86 Å
O ×8 at 0.2201 0.4906 0.2011; neighbours 1 C at 1.14 Å
O ×8 at 0.3290 0.3358 0.9881; neighbours 1 C at 1.14 Å
O ×8 at 0.0155 0.2044 0.4637; neighbours 1 C at 1.14 Å
O ×8 at 0.8502 0.3993 0.0993; neighbours 1 C at 1.14 Å
O ×8 at 0.9638 0.6055 0.3347; neighbours 1 C at 1.14 Å
Volume 162.6 Å³ per formula unit, formation energy −8.95 eV per formula unit

### Mn2C3O9
Space group P1 (No. 1), 28 atoms in the conventional cell
Cell: a = 7.445 Å, b = 7.468 Å, c = 7.495 Å, α = 107.83 °, β = 107.14 °, γ = 105.94 °
Mn ×1 at 0.8060 0.4926 0.9456; neighbours 6 O at 1.88–2.46 Å
Mn ×1 at 0.4955 0.9686 0.8256; neighbours 6 O at 1.88–2.44 Å
Mn ×1 at 0.4158 0.4188 0.4225; neighbours 6 O at 1.90–2.30 Å, 1 C at 2.34 Å
Mn ×1 at 0.9472 0.8065 0.4899; neighbours 6 O at 1.88–2.48 Å
C ×1 at 0.1074 0.7458 0.8540; neighbours 3 O at 1.26–1.29 Å
C ×1 at 0.8565 0.1080 0.7504; neighbours 3 O at 1.27–1.29 Å
C ×1 at 0.3513 0.1649 0.5606; neighbours 3 O at 1.25–1.32 Å
C ×1 at 0.1857 0.5741 0.3591; neighbours 3 O at 1.26–1.31 Å, 1 Mn at 2.34 Å
C ×1 at 0.5871 0.3737 0.1848; neighbours 3 O at 1.27–1.29 Å
C ×1 at 0.7421 0.8619 0.1180; neighbours 3 O at 1.26–1.29 Å
O ×1 at 0.0514 0.6963 0.9833; neighbours 1 C at 1.27 Å, 1 Mn at 1.91 Å
O ×1 at 0.9104 0.2986 0.8503; neighbours 1 C at 1.27 Å, 1 Mn at 1.88 Å
O ×1 at 0.2938 0.8586 0.9147; neighbours 1 C at 1.26 Å, 1 Mn at 1.90 Å
O ×1 at 0.6837 0.6822 0.9755; neighbours 1 C at 1.29 Å, 1 Mn at 1.88 Å
O ×1 at 0.3170 0.0241 0.6270; neighbours 1 C at 1.29 Å, 2 Mn at 1.91–2.48 Å
O ×1 at 0.5305 0.3206 0.6387; neighbours 1 C at 1.32 Å, 2 Mn at 2.04–2.26 Å
O ×1 at 0.2119 0.1591 0.4147; neighbours 1 C at 1.25 Å, 1 Mn at 2.08 Å
O ×1 at 0.9903 0.0522 0.7049; neighbours 1 C at 1.27 Å, 1 Mn at 1.90 Å
O ×1 at 0.3117 0.6236 0.5465; neighbours 1 C at 1.31 Å, 2 Mn at 2.00–2.44 Å
O ×1 at 0.9711 0.6766 0.6687; neighbours 1 C at 1.29 Å, 1 Mn at 1.88 Å
O ×1 at 0.6771 0.9715 0.6935; neighbours 1 C at 1.29 Å, 1 Mn at 1.90 Å
O ×1 at 0.0364 0.6255 0.3101; neighbours 1 C at 1.26 Å, 2 Mn at 2.00–2.46 Å
O ×1 at 0.4639 0.2394 0.2125; neighbours 1 C at 1.27 Å, 1 Mn at 1.92 Å
O ×1 at 0.2229 0.4573 0.2220; neighbours 1 C at 1.28 Å, 1 Mn at 1.90 Å
O ×1 at 0.6567 0.5597 0.3154; neighbours 1 C at 1.28 Å, 2 Mn at 2.11–2.30 Å
O ×1 at 0.6282 0.3158 0.0263; neighbours 1 C at 1.29 Å, 2 Mn at 1.96–2.30 Å
O ×1 at 0.6963 0.9969 0.0667; neighbours 1 C at 1.28 Å, 1 Mn at 1.88 Å
O ×1 at 0.8406 0.9156 0.3072; neighbours 1 C at 1.26 Å, 1 Mn at 1.89 Å
Volume 173.6 Å³ per formula unit, formation energy −22.20 eV per formula unit

### MnC2O6
Space group P2_12_12_1 (No. 19), 36 atoms in the conventional cell
Cell: a = 5.886 Å, b = 7.968 Å, c = 10.850 Å
Mn ×4 at 0.1719 0.6948 0.1043; neighbours 5 O at 2.05–2.20 Å
C ×4 at 0.6893 0.5896 0.1245; neighbours 2 O at 1.23–1.28 Å, 1 C at 1.55 Å
C ×4 at 0.8260 0.4864 0.2199; neighbours 2 O at 1.25 Å, 1 C at 1.55 Å
O ×4 at 0.8072 0.6923 0.0602; neighbours 1 C at 1.28 Å, 2 Mn at 2.15–2.20 Å
O ×4 at 0.0355 0.5118 0.2233; neighbours 1 C at 1.25 Å, 1 Mn at 2.11 Å
O ×4 at 0.7158 0.3853 0.2840; neighbours 1 C at 1.25 Å, 1 Mn at 2.05 Å
O ×4 at 0.4840 0.5652 0.1141; neighbours 1 C at 1.23 Å, 1 Mn at 2.11 Å
O ×4 at 0.6278 0.0902 0.0593; neighbours 1 O at 1.21 Å
O ×4 at 0.7288 0.2124 0.0234; neighbours 1 O at 1.21 Å
Volume 127.2 Å³ per formula unit, formation energy −10.55 eV per formula unit

### MnCO3
Space group P2/c (No. 13), 10 atoms in the conventional cell
Cell: a = 3.792 Å, b = 4.769 Å, c = 6.078 Å, β = 105.98 °
Mn ×2 at 0.0000 0.6879 0.2500; neighbours 6 O at 2.16–2.21 Å
C ×2 at 0.5000 0.1873 0.2500; neighbours 3 O at 1.28 Å
O ×2 at 0.5000 0.9178 0.2500; neighbours 1 C at 1.29 Å, 2 Mn at 2.19 Å
O ×4 at 0.2357 0.3227 0.1155; neighbours 1 C at 1.28 Å, 2 Mn at 2.16–2.21 Å
Volume 52.8 Å³ per formula unit, formation energy −9.26 eV per formula unit

### MnC2O6
Space group P-1 (No. 2), 36 atoms in the conventional cell
Cell: a = 6.284 Å, b = 7.550 Å, c = 8.719 Å, α = 105.94 °, β = 96.71 °, γ = 92.36 °
Mn ×1 at 0.5000 0.0000 0.5000; neighbours 6 O at 1.86–1.91 Å
Mn ×1 at 0.0000 0.0000 0.0000; neighbours 6 O at 1.87–1.91 Å
Mn ×1 at 0.0000 0.5000 0.5000; neighbours 6 O at 1.88–1.91 Å, 2 C at 2.27 Å
Mn ×1 at 0.5000 0.5000 0.0000; neighbours 6 O at 1.90–1.92 Å, 2 C at 2.29 Å
C ×2 at 0.6765 0.8856 0.1913; neighbours 3 O at 1.27–1.29 Å
C ×2 at 0.1876 0.1750 0.3284; neighbours 3 O at 1.28 Å
C ×2 at 0.2018 0.6599 0.9805; neighbours 3 O at 1.26–1.29 Å, 1 Mn at 2.29 Å
C ×2 at 0.7982 0.3049 0.5916; neighbours 3 O at 1.26–1.29 Å, 1 Mn at 2.27 Å
O ×2 at 0.6604 0.0026 0.3277; neighbours 1 C at 1.29 Å, 1 Mn at 1.91 Å
O ×2 at 0.1889 0.0477 0.1971; neighbours 1 C at 1.28 Å, 1 Mn at 1.91 Å
O ×2 at 0.7470 0.9538 0.0855; neighbours 1 C at 1.28 Å, 1 Mn at 1.89 Å
O ×2 at 0.3211 0.1825 0.4526; neighbours 1 C at 1.28 Å, 1 Mn at 1.91 Å
O ×2 at 0.2275 0.5483 0.0690; neighbours 1 C at 1.29 Å, 1 Mn at 1.90 Å
O ×2 at 0.7180 0.3907 0.4927; neighbours 1 C at 1.28 Å, 1 Mn at 1.91 Å
O ×2 at 0.0399 0.7522 0.9845; neighbours 1 C at 1.26 Å, 1 Mn at 1.87 Å
O ×2 at 0.6979 0.1822 0.6347; neighbours 1 C at 1.26 Å, 1 Mn at 1.86 Å
O ×2 at 0.0013 0.6488 0.3550; neighbours 1 C at 1.29 Å, 1 Mn at 1.91 Å
O ×2 at 0.6461 0.3388 0.1068; neighbours 1 C at 1.29 Å, 1 Mn at 1.92 Å
O ×2 at 0.6176 0.7157 0.1681; neighbours 1 C at 1.27 Å, 1 Mn at 1.92 Å
O ×2 at 0.0495 0.2952 0.3328; neighbours 1 C at 1.28 Å, 1 Mn at 1.88 Å
Volume 98.5 Å³ per formula unit, formation energy −12.89 eV per formula unit

### MnCO3
Space group C2/m (No. 12), 20 atoms in the conventional cell
Cell: a = 8.179 Å, b = 5.521 Å, c = 5.932 Å, β = 102.40 °
Mn ×2 at 0.0000 0.5000 0.0000; neighbours 4 O at 1.85 Å, 2 C at 2.05 Å, 2 Mn at 2.76 Å
Mn ×2 at 0.0000 0.0000 0.0000; neighbours 4 O at 1.84 Å, 2 Mn at 2.76 Å
C ×4 at 0.8169 0.5000 0.7041; neighbours 1 O at 1.12 Å, 1 Mn at 2.05 Å
O ×8 at 0.0888 0.2491 0.8592; neighbours 2 Mn at 1.84 Å
O ×4 at 0.7448 0.5000 0.5203; neighbours 1 C at 1.12 Å
Volume 65.4 Å³ per formula unit, formation energy −4.86 eV per formula unit

---

Crystal structures of Mg14MnC (±2 kcal/mol)

A) Pm, 332.7 Å³ per formula unit, energy above the lowest 13.0 kcal/mol; a = 6.277 Å, b = 8.693 Å, c = 6.277 Å, β = 103.8 °
   Mg: 8 to 11 Mg at 2.82–3.39 Å, 0 to 1 C at 2.37–2.49 Å, 0 to 2 Mn at 2.89–3.35 Å
   Mn: 12 Mg at 2.89–3.35 Å
   C: 8 Mg at 2.37–2.49 Å

B) P1, 349.4 Å³ per formula unit, energy above the lowest 0.0 kcal/mol; a = 6.248 Å, b = 6.257 Å, c = 10.464 Å, α = 98.9 °, β = 90.2 °, γ = 119.7 °
   Mg: 10 to 11 Mg at 3.04–3.33 Å, 0 to 2 Mn at 3.01–3.23 Å, 0 to 1 C at 2.17–2.21 Å
   Mn: 12 Mg at 3.01–3.23 Å
   C: 6 Mg at 2.17–2.21 Å